## Crystal structures (computed, ±0.05 eV per atom)

### LaPd
Space group Cmcm (No. 63), 8 atoms in the conventional cell
Cell: a = 3.949 Å, b = 11.022 Å, c = 4.611 Å
La ×4; neighbours 7 Pd at 3.07–3.14 Å, 10 La at 3.78–4.61 Å
Pd ×4; neighbours 2 Pd at 2.98 Å, 7 La at 3.07–3.14 Å
Volume 50.2 Å³ per formula unit, formation energy −1.59 eV per formula unit

---

### La7Pd3
Space group P6_3mc (No. 186), 20 atoms in the conventional cell
Cell: a = 10.353 Å, c = 6.506 Å
La ×2; neighbours 3 Pd at 3.03 Å, 12 La at 3.69–3.99 Å
La ×6; neighbours 4 Pd at 3.01–3.81 Å, 11 La at 3.79–3.96 Å
La ×6; neighbours 4 Pd at 2.97–3.64 Å, 11 La at 3.54–3.99 Å
Pd ×6; neighbours 9 La at 2.97–3.81 Å
Volume 301.9 Å³ per formula unit, formation energy −4.78 eV per formula unit

---

### LaPd3
Space group Pm-3m (No. 221), 4 atoms in the conventional cell
Cell: a = 4.165 Å
La ×1; neighbours 12 Pd at 2.94 Å, 6 La at 4.16 Å
Pd ×3; neighbours 8 Pd at 2.94 Å, 4 La at 2.94 Å
Volume 72.2 Å³ per formula unit, formation energy −3.24 eV per formula unit

---

### Pd3LaS4
Space group Pm-3n (No. 223), 16 atoms in the conventional cell
Cell: a = 6.712 Å
La ×2; neighbours 8 S at 2.91 Å
Pd ×6; neighbours 4 S at 2.37 Å
S ×8; neighbours 3 Pd at 2.37 Å, 2 La at 2.91 Å
Volume 151.2 Å³ per formula unit, formation energy −8.66 eV per formula unit